Relaxed crystal structures (calculated, ±1.2 kcal/mol per atom)

### Sr3NiScO6
Space group C2/c (No. 15), 44 atoms in the conventional cell
Cell: a = 8.906 Å, b = 9.587 Å, c = 6.754 Å, β = 93.98 °
Sr ×8 at 0.8132 0.5665 0.1211
Sr ×4 at 0.5000 0.6193 0.7500
Sc ×4 at 0.0000 0.7452 0.7500
Ni ×4 at 0.7500 0.7500 0.5000
O ×8 at 0.8778 0.9055 0.5913
O ×8 at 0.9340 0.6540 0.4622
O ×8 at 0.7822 0.6793 0.7969
Volume 143.8 Å³ per formula unit, formation energy -736 kcal/mol

### K3Cd
Space group Fm-3m (No. 225), 16 atoms in the conventional cell
Cell: a = 9.221 Å
K ×8 at 0.7500 0.7500 0.2500
K ×4 at 0.0000 0.5000 0.0000
Cd ×4 at 0.0000 0.0000 0.0000
Volume 196.0 Å³ per formula unit, formation energy 8 kcal/mol
Same arrangement of atoms: Rb3Sm, Na3Ge, Sr3Ca, Rb3Cd

### Dy3NbO7
Space group P-1 (No. 2), 22 atoms in the conventional cell
Cell: a = 5.309 Å, b = 7.545 Å, c = 8.159 Å, α = 63.01 °, β = 87.50 °, γ = 87.65 °
Dy ×1 at 0.0000 0.0000 0.5000
Dy ×1 at 0.0000 0.5000 0.5000
Dy ×2 at 0.4663 0.6348 0.7512
Dy ×2 at 0.4734 0.1183 0.7440
Nb ×2 at 0.9991 0.7846 0.9780
O ×2 at 0.2459 0.7438 0.4786
O ×2 at 0.7502 0.8419 0.7948
O ×2 at 0.2235 0.9471 0.0348
O ×2 at 0.7382 0.7221 0.5224
O ×2 at 0.7665 0.1110 0.2565
O ×2 at 0.2142 0.3531 0.7972
O ×2 at 0.2354 0.5707 0.0466
Volume 145.4 Å³ per formula unit, formation energy -912 kcal/mol